## Relaxed crystal structures (computed, ±0.05 eV/atom)

### NiH20C4N10O12
Space group P2_1/c (No. 14), 94 atoms in the conventional cell
Cell: a = 6.230 Å, b = 18.170 Å, c = 9.216 Å, β = 128.03 °
Ni ×2 at 0.0000 0.0000 0.0000; neighbours 6 O at 2.05–2.07 Å
H ×4 at 0.3633 0.0499 0.3294; neighbours 1 O at 0.98 Å
H ×4 at 0.1635 0.8394 0.0781; neighbours 1 N at 1.01 Å
H ×4 at 0.3445 0.7756 0.0456; neighbours 1 N at 1.01 Å
H ×4 at 0.1295 0.3090 0.1549; neighbours 1 N at 1.01 Å
H ×4 at 0.1050 0.2839 0.3236; neighbours 1 N at 1.01 Å
H ×4 at 0.5815 0.1009 0.2106; neighbours 1 N at 1.01 Å
H ×4 at 0.1010 0.4953 0.2222; neighbours 1 N at 1.02 Å
H ×4 at 0.5397 0.1902 0.1383; neighbours 1 N at 1.01 Å
H ×4 at 0.1256 0.4297 0.0936; neighbours 1 N at 1.01 Å
H ×4 at 0.5421 0.4742 0.1872; neighbours 1 O at 0.97 Å
C ×4 at 0.7386 0.1235 0.0786; neighbours 1 O at 1.26 Å, 2 N at 1.33–1.35 Å
C ×4 at 0.0514 0.3915 0.2654; neighbours 1 O at 1.26 Å, 2 N at 1.34 Å
N ×4 at 0.0590 0.3208 0.2261; neighbours 2 H at 1.01 Å, 1 C at 1.34 Å
N ×4 at 0.0626 0.4439 0.1680; neighbours 2 H at 1.01 Å, 1 C at 1.34 Å
N ×4 at 0.6431 0.1424 0.1709; neighbours 2 H at 1.01 Å, 1 C at 1.35 Å
N ×4 at 0.2564 0.8253 0.0228; neighbours 2 H at 1.01 Å, 1 C at 1.33 Å
N ×4 at 0.3585 0.1632 0.4699; neighbours 3 O at 1.24–1.27 Å
O ×4 at 0.3358 0.4040 0.9943; neighbours 1 N at 1.27 Å
O ×4 at 0.3137 0.2883 0.0452; neighbours 1 N at 1.25 Å
O ×4 at 0.4210 0.1803 0.3705; neighbours 1 N at 1.24 Å
O ×4 at 0.1725 0.5592 0.4052; neighbours 1 C at 1.26 Å, 1 Ni at 2.06 Å
O ×4 at 0.0222 0.4063 0.3860; neighbours 1 C at 1.26 Å, 1 Ni at 2.05 Å
O ×4 at 0.3801 0.0204 0.2480; neighbours 2 H at 0.97 Å, 1 Ni at 2.07 Å
Volume 410.9 Å³ per formula unit, formation energy -0.608 eV/atom

### NiH8C4N2O6
Space group P2_1/c (No. 14), 42 atoms in the conventional cell
Cell: a = 7.990 Å, b = 6.285 Å, c = 11.854 Å, β = 126.02 °
Ni ×2 at 0.0000 0.0000 0.5000; neighbours 4 O at 1.84–2.13 Å
H ×4 at 0.3338 0.9445 0.3866; neighbours 1 N at 1.02 Å
H ×4 at 0.2412 0.8605 0.2146; neighbours 1 N at 1.04 Å
H ×4 at 0.9528 0.6321 0.5187; neighbours 1 O at 0.96 Å
H ×4 at 0.5575 0.8643 0.2626; neighbours 1 C at 1.09 Å
C ×4 at 0.5488 0.9086 0.3483; neighbours 1 H at 1.09 Å, 1 O at 1.25 Å, 1 N at 1.31 Å
C ×4 at 0.2650 0.0797 0.8578; neighbours 1 O at 1.13 Å
N ×4 at 0.3603 0.9049 0.3152; neighbours 2 H at 1.02–1.04 Å, 1 C at 1.31 Å
O ×4 at 0.1006 0.0227 0.8035; neighbours 1 C at 1.13 Å
O ×4 at 0.9310 0.2820 0.4572; neighbours 1 H at 0.96 Å, 1 Ni at 1.84 Å
O ×4 at 0.7086 0.9572 0.4652; neighbours 1 C at 1.25 Å, 1 Ni at 2.13 Å
Volume 240.7 Å³ per formula unit, formation energy -0.623 eV/atom

### NiH10C2N4O6
Space group C2/c (No. 15), 92 atoms in the conventional cell
Cell: a = 11.734 Å, b = 6.811 Å, c = 10.417 Å, β = 111.33 °
Ni ×4 at 0.0000 0.0000 0.5000; neighbours 4 O at 2.03–2.09 Å, 2 N at 2.09 Å
H ×8 at 0.8221 0.6576 0.7192; neighbours 1 N at 1.02 Å
H ×8 at 0.1271 0.2881 0.6601; neighbours 1 N at 1.02 Å
H ×8 at 0.6346 0.5950 0.7600; neighbours 1 N at 1.02 Å
H ×8 at 0.9042 0.3447 0.4393; neighbours 1 O at 0.99 Å
H ×8 at 0.0244 0.3401 0.4093; neighbours 1 O at 0.98 Å
C ×8 at 0.7465 0.5242 0.5311; neighbours 2 O at 1.26 Å, 1 N at 1.37 Å
N ×8 at 0.7468 0.5848 0.6567; neighbours 1 H at 1.02 Å, 1 C at 1.37 Å, 1 N at 1.41 Å
N ×8 at 0.1335 0.1390 0.6655; neighbours 2 H at 1.02 Å, 1 N at 1.41 Å, 1 Ni at 2.09 Å
O ×8 at 0.6454 0.4763 0.4390; neighbours 1 C at 1.27 Å, 1 Ni at 2.03 Å
O ×8 at 0.8488 0.5165 0.5171; neighbours 1 C at 1.26 Å
O ×8 at 0.9489 0.2653 0.3938; neighbours 2 H at 0.98 Å, 1 Ni at 2.09 Å
Volume 193.9 Å³ per formula unit, formation energy -0.749 eV/atom

### NiH7C3NO6
Space group P6_3 (No. 173), 108 atoms in the conventional cell
Cell: a = 12.448 Å, c = 8.111 Å
Ni ×6 at 0.3351 0.3316 0.5862; neighbours 6 O at 2.05 Å
H ×6 at 0.2686 0.1393 0.3218; neighbours 1 C at 1.09 Å
H ×6 at 0.5123 0.4513 0.3019; neighbours 1 C at 1.09 Å
H ×6 at 0.1842 0.3961 0.3649; neighbours 1 C at 1.09 Å
H ×6 at 0.5779 0.3074 0.5036; neighbours 1 N at 1.04 Å
H ×2 at 0.6667 0.3333 0.6683; neighbours 1 N at 1.01 Å
H ×6 at 0.3583 0.6030 0.5027; neighbours 1 N at 1.04 Å
H ×2 at 0.3333 0.6667 0.6674; neighbours 1 N at 1.01 Å
H ×6 at 0.0262 0.0889 0.1702; neighbours 1 N at 1.04 Å
H ×2 at 0.0000 0.0000 0.0056; neighbours 1 N at 1.01 Å
C ×6 at 0.3695 0.1831 0.3307; neighbours 1 H at 1.09 Å, 2 O at 1.25 Å
C ×6 at 0.4747 0.5129 0.3227; neighbours 1 H at 1.09 Å, 2 O at 1.25 Å
C ×6 at 0.1450 0.2962 0.3489; neighbours 1 H at 1.09 Å, 2 O at 1.25 Å
N ×2 at 0.6667 0.3333 0.5434; neighbours 4 H at 1.01–1.04 Å
N ×2 at 0.3333 0.6667 0.5424; neighbours 4 H at 1.01–1.04 Å
N ×2 at 0.0000 0.0000 0.1306; neighbours 4 H at 1.01–1.04 Å
O ×6 at 0.4226 0.2627 0.4430; neighbours 1 C at 1.26 Å, 1 Ni at 2.05 Å
O ×6 at 0.4260 0.1526 0.2304; neighbours 1 C at 1.25 Å, 1 Ni at 2.06 Å
O ×6 at 0.4011 0.4886 0.4423; neighbours 1 C at 1.26 Å, 1 Ni at 2.06 Å
O ×6 at 0.5070 0.6034 0.2281; neighbours 1 C at 1.25 Å, 1 Ni at 2.06 Å
O ×6 at 0.1763 0.2387 0.4464; neighbours 1 C at 1.25 Å, 1 Ni at 2.06 Å
O ×6 at 0.0700 0.2453 0.2312; neighbours 1 C at 1.26 Å, 1 Ni at 2.06 Å
Volume 181.4 Å³ per formula unit, formation energy -0.915 eV/atom
Same arrangement of atoms: MnH7C3NO6, ZnH7C3NO6, MgH7C3NO6, CoH7C3NO6

### NiH14C2N12O12
Space group P-1 (No. 2), 41 atoms in the conventional cell
Cell: a = 7.086 Å, b = 7.179 Å, c = 8.221 Å, α = 94.37 °, β = 93.70 °, γ = 116.80 °
Ni ×1 at 0.0000 0.5000 0.5000; neighbours 4 N at 2.06–2.11 Å, 2 O at 2.09 Å
H ×2 at 0.3260 0.5119 0.0176; neighbours 1 N at 1.01 Å
H ×2 at 0.1153 0.8467 0.9139; neighbours 1 N at 1.02 Å
H ×2 at 0.8712 0.7254 0.6670; neighbours 1 N at 1.02 Å
H ×2 at 0.6467 0.2168 0.6230; neighbours 1 O at 0.97 Å
H ×2 at 0.3168 0.7475 0.0765; neighbours 1 N at 1.02 Å
H ×2 at 0.5783 0.2982 0.4697; neighbours 1 O at 0.98 Å
H ×2 at 0.1122 0.8905 0.6311; neighbours 1 N at 1.02 Å
C ×2 at 0.1735 0.5986 0.8492; neighbours 3 N at 1.32–1.36 Å
N ×2 at 0.1303 0.4495 0.7197; neighbours 1 N at 1.35 Å, 1 C at 1.36 Å, 1 Ni at 2.11 Å
N ×2 at 0.1015 0.7368 0.8218; neighbours 1 H at 1.02 Å, 1 C at 1.33 Å, 1 N at 1.40 Å
N ×2 at 0.0224 0.7440 0.6628; neighbours 2 H at 1.02 Å, 1 N at 1.40 Å, 1 Ni at 2.06 Å
N ×2 at 0.2715 0.6160 0.9958; neighbours 2 H at 1.01 Å, 1 C at 1.32 Å
N ×2 at 0.2099 0.3110 0.7297; neighbours 2 O at 1.23 Å, 1 N at 1.35 Å
N ×2 at 0.6770 0.9168 0.7814; neighbours 3 O at 1.24–1.26 Å
O ×2 at 0.3097 0.3029 0.8551; neighbours 1 N at 1.23 Å
O ×2 at 0.1730 0.1900 0.6036; neighbours 1 N at 1.23 Å
O ×2 at 0.6898 0.3357 0.5602; neighbours 2 H at 0.97 Å, 1 Ni at 2.09 Å
O ×2 at 0.6093 0.7375 0.7045; neighbours 1 N at 1.25 Å
O ×2 at 0.5699 0.0162 0.7654; neighbours 1 N at 1.26 Å
O ×2 at 0.8475 0.9956 0.8724; neighbours 1 N at 1.24 Å
Volume 369.9 Å³ per formula unit, formation energy -0.341 eV/atom

### NiPtH20C4N4O12
Space group C2/m (No. 12), 84 atoms in the conventional cell
Cell: a = 9.845 Å, b = 14.899 Å, c = 6.983 Å, β = 132.96 °
Ni ×2 at 0.0000 0.5000 0.5000; neighbours 6 O at 2.04 Å
H ×8 at 0.5918 0.3971 0.3016; neighbours 1 N at 1.02 Å
H ×8 at 0.8680 0.0815 0.0715; neighbours 1 N at 1.02 Å
H ×8 at 0.4422 0.3435 0.2962; neighbours 1 N at 1.02 Å
H ×8 at 0.8930 0.3117 0.8811; neighbours 1 O at 0.98 Å
H ×8 at 0.0337 0.4466 0.8872; neighbours 1 O at 0.98 Å
Pt ×2 at 0.0000 0.0000 0.5000; neighbours 4 N at 2.05 Å
C ×8 at 0.3923 0.1798 0.4068; neighbours 2 O at 1.24–1.27 Å, 1 C at 1.56 Å
N ×8 at 0.4726 0.4043 0.2655; neighbours 3 H at 1.02 Å, 1 Pt at 2.05 Å
O ×8 at 0.3164 0.1036 0.3539; neighbours 1 C at 1.27 Å, 1 Ni at 2.04 Å
O ×8 at 0.3128 0.2534 0.3250; neighbours 1 C at 1.24 Å
O ×4 at 0.0697 0.5000 0.8495; neighbours 2 H at 0.98 Å, 1 Ni at 2.04 Å
O ×4 at 0.0000 0.3514 0.0000; neighbours 2 H at 0.98 Å
Volume 374.7 Å³ per formula unit, formation energy -0.888 eV/atom

### NiH20C12N2S2O8
Space group P2_1/c (No. 14), 90 atoms in the conventional cell
Cell: a = 13.081 Å, b = 5.056 Å, c = 17.801 Å, β = 132.78 °
Ni ×2 at 0.5000 0.5000 0.0000; neighbours 4 O at 2.07–2.10 Å, 2 S at 2.48 Å
H ×4 at 0.4349 0.3384 0.8330; neighbours 1 O at 0.98 Å
H ×4 at 0.4876 0.0897 0.9043; neighbours 1 O at 0.98 Å
H ×4 at 0.3455 0.4942 0.6686; neighbours 1 O at 0.98 Å
H ×4 at 0.4798 0.6501 0.7536; neighbours 1 O at 0.97 Å
H ×4 at 0.0893 0.1042 0.1641; neighbours 1 C at 1.09 Å
H ×4 at 0.1702 0.3104 0.2720; neighbours 1 C at 1.09 Å
H ×4 at 0.9970 0.1932 0.2010; neighbours 1 C at 1.09 Å
H ×4 at 0.2002 0.6941 0.1957; neighbours 1 C at 1.09 Å
H ×4 at 0.1451 0.4585 0.1007; neighbours 1 C at 1.09 Å
H ×4 at 0.0562 0.7662 0.0641; neighbours 1 C at 1.08 Å
C ×4 at 0.7779 0.5036 0.0710; neighbours 2 C at 1.43 Å, 1 S at 1.67 Å
C ×4 at 0.8910 0.5795 0.0791; neighbours 1 N at 1.31 Å, 2 C at 1.44–1.49 Å
C ×4 at 0.8046 0.7946 0.0032; neighbours 1 O at 1.23 Å, 2 C at 1.48 Å
C ×4 at 0.6921 0.7097 0.9984; neighbours 1 O at 1.25 Å, 2 C at 1.43–1.48 Å
C ×4 at 0.0715 0.2602 0.1963; neighbours 3 H at 1.09 Å, 1 N at 1.46 Å
C ×4 at 0.1099 0.6117 0.1217; neighbours 3 H at 1.08 Å, 1 N at 1.46 Å
S ×4 at 0.7319 0.2835 0.1137; neighbours 1 C at 1.67 Å, 1 Ni at 2.48 Å
N ×4 at 0.0171 0.4917 0.1304; neighbours 3 C at 1.31–1.46 Å
O ×4 at 0.8206 0.9590 0.9610; neighbours 1 C at 1.23 Å
O ×4 at 0.5684 0.7674 0.9521; neighbours 1 C at 1.25 Å, 1 Ni at 2.10 Å
O ×4 at 0.4334 0.2525 0.8813; neighbours 2 H at 0.98 Å, 1 Ni at 2.07 Å
O ×4 at 0.4361 0.4780 0.7383; neighbours 2 H at 0.97 Å
Volume 432.0 Å³ per formula unit, formation energy -0.441 eV/atom

### NiH32C4N2S2O16
Space group Pbca (No. 61), 228 atoms in the conventional cell
Cell: a = 8.806 Å, b = 13.040 Å, c = 16.258 Å
Ni ×4 at 0.0000 0.0000 0.0000; neighbours 6 O at 2.03–2.07 Å
H ×8 at 0.8510 0.9169 0.1265; neighbours 1 O at 0.98 Å
H ×8 at 0.0279 0.8940 0.1355; neighbours 1 O at 0.98 Å
H ×8 at 0.0976 0.1583 0.0861; neighbours 1 O at 0.98 Å
H ×8 at 0.2237 0.1325 0.0223; neighbours 1 O at 0.98 Å
H ×8 at 0.2707 0.9121 0.0221; neighbours 1 O at 0.98 Å
H ×8 at 0.1585 0.8288 0.9865; neighbours 1 O at 0.98 Å
H ×8 at 0.2757 0.8115 0.1696; neighbours 1 O at 0.98 Å
H ×8 at 0.1673 0.8339 0.2433; neighbours 1 O at 0.98 Å
H ×8 at 0.1193 0.6753 0.1433; neighbours 1 N at 1.02 Å
H ×8 at 0.0452 0.5670 0.1038; neighbours 1 N at 1.03 Å
H ×8 at 0.1792 0.5273 0.2245; neighbours 1 C at 1.09 Å
H ×8 at 0.0667 0.6199 0.2788; neighbours 1 C at 1.09 Å
H ×8 at 0.9810 0.5076 0.2371; neighbours 1 C at 1.08 Å
H ×8 at 0.8802 0.7183 0.0968; neighbours 1 C at 1.08 Å
H ×8 at 0.8017 0.6129 0.1511; neighbours 1 C at 1.08 Å
H ×8 at 0.8832 0.7182 0.2065; neighbours 1 C at 1.09 Å
C ×8 at 0.0692 0.5647 0.2289; neighbours 3 H at 1.08 Å, 1 N at 1.48 Å
C ×8 at 0.8896 0.6711 0.1515; neighbours 3 H at 1.08 Å, 1 N at 1.48 Å
S ×8 at 0.4505 0.1536 0.9031; neighbours 4 O at 1.47 Å
N ×8 at 0.0391 0.6195 0.1509; neighbours 2 H at 1.02 Å, 2 C at 1.48 Å
O ×8 at 0.3763 0.1969 0.9772; neighbours 1 S at 1.48 Å
O ×8 at 0.3335 0.1138 0.8463; neighbours 1 S at 1.48 Å
O ×8 at 0.5371 0.2354 0.8609; neighbours 1 S at 1.48 Å
O ×8 at 0.5543 0.0707 0.9273; neighbours 1 S at 1.47 Å
O ×8 at 0.9529 0.9422 0.1141; neighbours 2 H at 0.98 Å, 1 Ni at 2.04 Å
O ×8 at 0.1466 0.1010 0.0575; neighbours 2 H at 0.98 Å, 1 Ni at 2.07 Å
O ×8 at 0.1790 0.9024 0.9891; neighbours 2 H at 0.98 Å, 1 Ni at 2.03 Å
O ×8 at 0.1690 0.8141 0.1854; neighbours 2 H at 0.98 Å
Volume 466.7 Å³ per formula unit, formation energy -0.896 eV/atom

---

## Relaxed crystal structure

NiH24C6N14S6O6
Space group C2/c (No. 15), 228 atoms in the conventional cell
Cell: a = 21.713 Å, b = 9.357 Å, c = 16.133 Å, β = 129.36 °
Ni ×4 at 0.2500 0.7500 0.5000; neighbours 6 S at 2.46–2.50 Å
H ×8 at 0.0384 0.1512 0.5849; neighbours 1 N at 1.01 Å
H ×8 at 0.0017 0.0215 0.6219; neighbours 1 N at 1.01 Å
H ×8 at 0.9650 0.3675 0.5093; neighbours 1 N at 1.01 Å
H ×8 at 0.8922 0.4031 0.5217; neighbours 1 N at 1.01 Å
H ×8 at 0.9476 0.5280 0.7913; neighbours 1 N at 1.02 Å
H ×8 at 0.9045 0.3816 0.7027; neighbours 1 N at 1.01 Å
H ×8 at 0.9075 0.7557 0.7226; neighbours 1 N at 1.02 Å
H ×8 at 0.8203 0.7799 0.5907; neighbours 1 N at 1.01 Å
H ×8 at 0.7010 0.5779 0.6661; neighbours 1 N at 1.01 Å
H ×8 at 0.6807 0.4717 0.5626; neighbours 1 N at 1.01 Å
H ×8 at 0.7876 0.5045 0.8386; neighbours 1 N at 1.01 Å
H ×8 at 0.8395 0.3438 0.8723; neighbours 1 N at 1.01 Å
C ×8 at 0.9431 0.2089 0.5755; neighbours 2 N at 1.32 Å, 1 S at 1.72 Å
C ×8 at 0.8559 0.5735 0.6344; neighbours 2 N at 1.33 Å, 1 S at 1.72 Å
C ×8 at 0.7612 0.3901 0.7126; neighbours 2 N at 1.32 Å, 1 S at 1.72 Å
S ×8 at 0.8863 0.1539 0.6096; neighbours 1 C at 1.72 Å, 1 Ni at 2.46 Å
S ×8 at 0.7836 0.5076 0.5075; neighbours 1 C at 1.72 Å, 1 Ni at 2.50 Å
S ×8 at 0.7783 0.2332 0.6750; neighbours 1 C at 1.72 Å, 1 Ni at 2.48 Å
N ×8 at 0.9977 0.1201 0.5927; neighbours 2 H at 1.01 Å, 1 C at 1.32 Å
N ×8 at 0.9350 0.3379 0.5354; neighbours 2 H at 1.01 Å, 1 C at 1.33 Å
N ×8 at 0.9082 0.4883 0.7158; neighbours 2 H at 1.01 Å, 1 C at 1.33 Å
N ×8 at 0.8605 0.7133 0.6511; neighbours 2 H at 1.01 Å, 1 C at 1.33 Å
N ×8 at 0.7102 0.4870 0.6417; neighbours 2 H at 1.01 Å, 1 C at 1.32 Å
N ×8 at 0.8000 0.4156 0.8158; neighbours 2 H at 1.01 Å, 1 C at 1.33 Å
N ×8 at 0.9666 0.7500 0.5657; neighbours 3 O at 1.24 Å
O ×8 at 0.4089 0.3018 0.4775; neighbours 1 N at 1.25 Å
O ×8 at 0.0017 0.8228 0.6489; neighbours 1 N at 1.24 Å
O ×8 at 0.9891 0.6250 0.5692; neighbours 1 N at 1.25 Å
Volume 633.5 Å³ per formula unit, formation energy -0.253 eV/atom